## Mixtures of solids and their lowest-energy products at 0 K (computed)

5 Ce2S3 + 4 PbS2 → Ce10S19 + 4 PbS   -185 ± 80 kJ/mol
3 Er2S3 + Ga2S3 → 2 Er3GaS6   -44 ± 40 kJ/mol
Ce2S3 + Mg → 2 CeS + MgS   -65 ± 20 kJ/mol
SrI2 + 2 Na → Sr + 2 NaI   -12 ± 10 kJ/mol
CeSe2 + 2 Sr → Ce + 2 SrSe   -350 ± 18 kJ/mol
K2S + Pb: no products of lower energy found
CdBr2 + BaBr2: no products of lower energy found
GaI3 + 4 Pt → Pt3Ga + PtI3   -10 ± 15 kJ/mol